# Crystal structures (computed, ±0.05 eV per atom)

Nd3CoGe2
Space group Pnma (No. 62), 24 atoms in the conventional cell
Cell: a = 11.820 Å, b = 4.241 Å, c = 11.290 Å
Nd ×4 at 0.5547 0.7500 0.8735; neighbours 1 Co at 2.85 Å, 5 Ge at 3.03–3.27 Å, 11 Nd at 3.78–4.24 Å
Nd ×4 at 0.7224 0.7500 0.2022; neighbours 2 Co at 2.86 Å, 5 Ge at 3.04–3.55 Å, 10 Nd at 3.48–4.24 Å
Nd ×4 at 0.8796 0.7500 0.9421; neighbours 5 Ge at 2.99–3.11 Å, 3 Co at 3.03–3.07 Å, 9 Nd at 3.48–4.24 Å
Co ×4 at 0.6292 0.7500 0.6336; neighbours 3 Ge at 2.52–2.54 Å, 6 Nd at 2.85–3.07 Å
Ge ×4 at 0.9789 0.7500 0.1854; neighbours 2 Co at 2.54 Å, 7 Nd at 2.99–3.14 Å
Ge ×4 at 0.8033 0.7500 0.5052; neighbours 1 Co at 2.52 Å, 8 Nd at 3.09–3.55 Å
Volume 141.5 Å³ per formula unit, formation energy -4.58 eV per formula unit

NdCoGe
Space group P4/nmm (No. 129), 6 atoms in the conventional cell, origin choice 2
Cell: a = 4.116 Å, c = 6.810 Å
Nd ×2 at 0.7500 0.7500 0.3147; neighbours 4 Co at 2.97 Å, 6 Ge at 3.03–3.45 Å, 8 Nd at 3.85–4.12 Å
Co ×2 at 0.7500 0.2500 0.0000; neighbours 4 Ge at 2.44 Å, 4 Co at 2.91 Å, 4 Nd at 2.97 Å
Ge ×2 at 0.7500 0.7500 0.8079; neighbours 4 Co at 2.44 Å, 6 Nd at 3.03–3.45 Å
Volume 57.7 Å³ per formula unit, formation energy -2.08 eV per formula unit

NdCoGe3
Space group I4mm (No. 107), 10 atoms in the conventional cell
Cell: a = 4.259 Å, c = 9.797 Å
Nd ×2 at 0.5000 0.5000 0.1644; neighbours 12 Ge at 3.08–3.32 Å, 5 Co at 3.28–3.42 Å, 4 Nd at 4.26 Å
Co ×2 at 0.5000 0.5000 0.4995; neighbours 5 Ge at 2.26–2.32 Å, 5 Nd at 3.28–3.42 Å
Ge ×4 at 0.5000 0.0000 0.4050; neighbours 2 Co at 2.32 Å, 2 Ge at 2.73 Å, 4 Nd at 3.18–3.32 Å
Ge ×2 at 0.0000 0.0000 0.2306; neighbours 1 Co at 2.26 Å, 4 Ge at 2.73 Å, 4 Nd at 3.08 Å
Volume 88.9 Å³ per formula unit, formation energy -3.20 eV per formula unit

Co29Ge13O56
Space group R3 (No. 146), 294 atoms in the conventional cell
Cell: a = 15.505 Å, c = 14.353 Å
Co ×9 at 0.4055 0.5243 0.7919; neighbours 6 O at 2.02–2.09 Å
Co ×9 at 0.2621 0.3099 0.7918; neighbours 6 O at 2.08 Å
Co ×9 at 0.5473 0.7373 0.7919; neighbours 6 O at 2.02–2.09 Å
Co ×9 at 0.4287 0.1431 0.6241; neighbours 6 O at 2.02–2.09 Å
Co ×9 at 0.2379 0.1906 0.9586; neighbours 6 O at 2.08 Å
Co ×9 at 0.3336 0.1670 0.7916; neighbours 6 O at 2.08 Å
Co ×9 at 0.6192 0.5948 0.7912; neighbours 6 O at 2.08 Å
Co ×3 at 0.6667 0.3333 0.5833; neighbours 4 O at 1.87 Å
Co ×9 at 0.6903 0.4515 0.7919; neighbours 6 O at 2.02–2.09 Å
Co ×9 at 0.5713 0.3569 0.1253; neighbours 6 O at 2.08 Å
Co ×3 at 0.6667 0.3333 0.9589; neighbours 6 O at 2.08 Å
Ge ×9 at 0.4768 0.3810 0.6665; neighbours 4 O at 1.77 Å
Ge ×9 at 0.7621 0.8094 0.9162; neighbours 4 O at 1.77 Å
Ge ×9 at 0.4759 0.3806 0.9172; neighbours 4 O at 1.77 Å
Ge ×9 at 0.4285 0.1427 0.9999; neighbours 4 O at 1.77 Å
Ge ×3 at 0.6667 0.3333 0.3341; neighbours 4 O at 1.77 Å
O ×9 at 0.3098 0.5489 0.7079; neighbours 1 Ge at 1.77 Å, 3 Co at 2.08 Å
O ×9 at 0.5245 0.6189 0.7060; neighbours 1 Ge at 1.77 Å, 3 Co at 2.08 Å
O ×9 at 0.1416 0.2146 0.8754; neighbours 1 Ge at 1.77 Å, 3 Co at 2.08 Å
O ×9 at 0.4763 0.3811 0.5430; neighbours 1 Ge at 1.77 Å, 3 Co at 2.08 Å
O ×9 at 0.3826 0.4048 0.7080; neighbours 1 Ge at 1.78 Å, 3 Co at 2.08 Å
O ×9 at 0.5943 0.4752 0.7077; neighbours 1 Ge at 1.77 Å, 3 Co at 2.08 Å
O ×9 at 0.4526 0.2633 0.7079; neighbours 1 Ge at 1.77 Å, 3 Co at 2.08 Å
O ×9 at 0.3084 0.0471 0.7072; neighbours 1 Ge at 1.77 Å, 3 Co at 2.08 Å
O ×9 at 0.5427 0.2343 0.5398; neighbours 4 Co at 1.87–2.02 Å
O ×9 at 0.2140 0.0704 0.8753; neighbours 1 Ge at 1.77 Å, 3 Co at 2.08 Å
O ×9 at 0.5003 0.4979 0.8753; neighbours 1 Ge at 1.77 Å, 3 Co at 2.08 Å
O ×9 at 0.3583 0.2867 0.8759; neighbours 1 Ge at 1.77 Å, 3 Co at 2.08 Å
O ×9 at 0.6453 0.7151 0.8746; neighbours 1 Ge at 1.77 Å, 3 Co at 2.08–2.09 Å
O ×9 at 0.5700 0.3571 0.8769; neighbours 1 Ge at 1.77 Å, 3 Co at 2.08–2.09 Å
O ×3 at 0.6667 0.3333 0.7134; neighbours 4 Co at 1.87–2.02 Å
O ×9 at 0.4757 0.3805 0.0407; neighbours 1 Ge at 1.77 Å, 3 Co at 2.08 Å
O ×9 at 0.4289 0.1434 0.8764; neighbours 1 Ge at 1.77 Å, 3 Co at 2.08 Å
O ×9 at 0.3342 0.1659 0.0412; neighbours 1 Ge at 1.77 Å, 3 Co at 2.09 Å
O ×9 at 0.5460 0.2366 0.0416; neighbours 1 Ge at 1.77 Å, 3 Co at 2.08 Å
O ×3 at 0.6667 0.3333 0.2104; neighbours 1 Ge at 1.78 Å, 3 Co at 2.09 Å
Volume 996.0 Å³ per formula unit, formation energy -156.27 eV per formula unit

Co2GeO4
Space group Fd-3m (No. 227), 56 atoms in the conventional cell, origin choice 2
Cell: a = 8.286 Å
Co ×16 at 0.0000 0.7500 0.7500; neighbours 6 O at 2.08 Å
Ge ×8 at 0.1250 0.6250 0.1250; neighbours 4 O at 1.77 Å
O ×32 at 0.2516 0.7516 0.7516; neighbours 1 Ge at 1.77 Å, 3 Co at 2.08 Å
Volume 71.1 Å³ per formula unit, formation energy -11.44 eV per formula unit

CoGe2O6
Space group P-1 (No. 2), 18 atoms in the conventional cell
Cell: a = 5.401 Å, b = 6.345 Å, c = 6.540 Å, α = 82.07 °, β = 73.80 °, γ = 74.15 °
Co ×2 at 0.2574 0.0817 0.9171; neighbours 6 O at 1.79–1.96 Å
Ge ×2 at 0.2323 0.6171 0.7921; neighbours 4 O at 1.71–1.79 Å
Ge ×2 at 0.2688 0.1989 0.3982; neighbours 4 O at 1.72–1.80 Å
O ×2 at 0.5601 0.5989 0.6600; neighbours 2 Ge at 1.72 Å
O ×2 at 0.9462 0.3355 0.3953; neighbours 2 Ge at 1.71–1.73 Å
O ×2 at 0.7515 0.9502 0.3578; neighbours 1 Ge at 1.73 Å, 1 Co at 1.85 Å
O ×2 at 0.7498 0.6390 0.0611; neighbours 1 Ge at 1.76 Å, 1 Co at 1.79 Å
O ×2 at 0.1314 0.8167 0.9868; neighbours 1 Ge at 1.79 Å, 2 Co at 1.93–1.96 Å
O ×2 at 0.3786 0.0211 0.1808; neighbours 1 Ge at 1.80 Å, 2 Co at 1.85–1.96 Å
Volume 103.3 Å³ per formula unit, formation energy -12.93 eV per formula unit

SrCoGe2O6
Space group C2/c (No. 15), 40 atoms in the conventional cell
Cell: a = 10.225 Å, b = 9.243 Å, c = 5.456 Å, β = 105.59 °
Sr ×4 at 0.0000 0.1948 0.2500; neighbours 8 O at 2.50–2.71 Å
Co ×4 at 0.0000 0.5903 0.2500; neighbours 6 O at 2.08–2.14 Å
Ge ×8 at 0.2818 0.4040 0.2097; neighbours 4 O at 1.71–1.81 Å
O ×8 at 0.6442 0.5202 0.0217; neighbours 2 Ge at 1.78–1.81 Å, 2 Sr at 2.67–2.71 Å
O ×8 at 0.1077 0.4171 0.1317; neighbours 1 Ge at 1.72 Å, 2 Co at 2.08–2.14 Å, 1 Sr at 2.50 Å
O ×8 at 0.8551 0.7400 0.3085; neighbours 1 Ge at 1.71 Å, 1 Co at 2.11 Å, 1 Sr at 2.54 Å
Volume 124.2 Å³ per formula unit, formation energy -22.21 eV per formula unit

SrCoGe4O12
Space group P1 (No. 1), 18 atoms in the conventional cell
Cell: a = 5.342 Å, b = 5.461 Å, c = 7.309 Å, α = 89.61 °, β = 89.60 °, γ = 72.71 °
Sr ×1 at 0.8716 0.0955 0.0011; neighbours 10 O at 2.49–3.17 Å
Co ×1 at 0.5090 0.4010 0.4966; neighbours 6 O at 1.86–2.13 Å
Ge ×1 at 0.4502 0.9148 0.7603; neighbours 5 O at 1.76–2.06 Å
Ge ×1 at 0.4470 0.9071 0.2300; neighbours 5 O at 1.75–2.20 Å
Ge ×1 at 0.0389 0.5384 0.7528; neighbours 6 O at 1.83–2.13 Å
Ge ×1 at 0.0356 0.5351 0.2497; neighbours 6 O at 1.83–2.09 Å
O ×1 at 0.7322 0.3727 0.7031; neighbours 1 Co at 1.91 Å, 1 Ge at 2.13 Å, 1 Sr at 2.63 Å
O ×1 at 0.7393 0.3656 0.3004; neighbours 1 Co at 1.86 Å, 1 Ge at 2.09 Å, 1 Sr at 2.62 Å
O ×1 at 0.3085 0.6721 0.3102; neighbours 2 Ge at 1.76–1.88 Å, 1 Co at 2.06 Å
O ×1 at 0.3209 0.6667 0.6900; neighbours 2 Ge at 1.77–1.89 Å, 1 Co at 2.06 Å
O ×1 at 0.7917 0.8458 0.7122; neighbours 2 Ge at 1.78–1.83 Å, 1 Sr at 2.63 Å
O ×1 at 0.7817 0.8407 0.2886; neighbours 2 Ge at 1.77–1.83 Å, 1 Sr at 2.63 Å
O ×1 at 0.2202 0.2061 0.1886; neighbours 2 Ge at 1.75–1.83 Å, 1 Sr at 2.53 Å
O ×1 at 0.2127 0.2065 0.8134; neighbours 2 Ge at 1.76–1.83 Å, 1 Sr at 2.49 Å
O ×1 at 0.4426 0.0751 0.5038; neighbours 1 Co at 1.92 Å, 2 Ge at 2.06–2.20 Å
O ×1 at 0.4854 0.8219 0.9961; neighbours 2 Ge at 1.77–1.79 Å, 2 Sr at 2.89–3.17 Å
O ×1 at 0.1036 0.4263 0.5016; neighbours 2 Ge at 1.93 Å, 1 Co at 2.13 Å
O ×1 at 0.0089 0.6087 0.0013; neighbours 2 Ge at 1.85 Å, 2 Sr at 2.54–3.10 Å
Volume 203.6 Å³ per formula unit, formation energy -26.55 eV per formula unit